# Crystal structures (computed, from a machine-learned potential, ±0.03 eV/atom)

### CeB3O6
Space group C2/c (No. 15), 40 atoms in the conventional cell
Cell: a = 9.818 Å, b = 8.085 Å, c = 6.411 Å, β = 126.69 °
Ce ×4 at 0.0000 0.8030 0.7500; neighbours 10 O at 2.39–2.77 Å
B ×4 at 0.0000 0.7794 0.2500; neighbours 4 O at 1.45–1.48 Å
B ×8 at 0.7747 0.5680 0.9186; neighbours 3 O at 1.33–1.41 Å
O ×8 at 0.8941 0.8883 0.2866; neighbours 2 B at 1.41–1.48 Å, 2 Ce at 2.59–2.77 Å
O ×8 at 0.7996 0.4134 0.0038; neighbours 1 B at 1.33 Å, 2 Ce at 2.39–2.52 Å
O ×8 at 0.8977 0.3113 0.5082; neighbours 2 B at 1.38–1.45 Å, 1 Ce at 2.57 Å
Volume 102.0 Å³ per formula unit, formation energy −3.088 eV/atom

---

### CeB3O6
Space group Pca2_1 (No. 29), 40 atoms in the conventional cell
Cell: a = 18.341 Å, b = 4.436 Å, c = 4.268 Å
Ce ×4 at 0.1585 0.1985 0.8617; neighbours 15 O at 2.37–3.31 Å
B ×4 at 0.9982 0.1772 0.3187; neighbours 4 O at 1.42–1.56 Å
B ×4 at 0.2871 0.6449 0.8625; neighbours 4 O at 1.44–1.48 Å
B ×4 at 0.5737 0.3246 0.3429; neighbours 4 O at 1.44–1.54 Å
O ×4 at 0.6444 0.2316 0.2309; neighbours 2 B at 1.44–1.48 Å, 3 Ce at 2.49–3.31 Å
O ×4 at 0.0609 0.3606 0.2680; neighbours 2 B at 1.43–1.45 Å, 2 Ce at 2.59–3.18 Å
O ×4 at 0.9312 0.2681 0.1790; neighbours 2 B at 1.42–1.46 Å, 2 Ce at 2.76–2.99 Å
O ×4 at 0.2907 0.3212 0.8572; neighbours 1 B at 1.44 Å, 3 Ce at 2.37–2.49 Å
O ×4 at 0.7766 0.2474 0.1830; neighbours 2 B at 1.46 Å, 3 Ce at 2.43–3.24 Å
O ×4 at 0.5159 0.1298 0.1751; neighbours 3 B at 1.53–1.56 Å, 2 Ce at 3.28–3.31 Å
Volume 86.8 Å³ per formula unit, formation energy −3.104 eV/atom

---

### CeBO3
Space group P2_1/m (No. 11), 10 atoms in the conventional cell
Cell: a = 4.131 Å, b = 5.031 Å, c = 6.208 Å, β = 107.64 °
Ce ×2 at 0.6214 0.2500 0.7770; neighbours 9 O at 2.37–2.73 Å
B ×2 at 0.9984 0.2500 0.2546; neighbours 3 O at 1.37 Å
O ×2 at 0.6673 0.7500 0.6166; neighbours 1 B at 1.37 Å, 3 Ce at 2.37–2.73 Å
O ×4 at 0.1584 0.9850 0.8276; neighbours 1 B at 1.37 Å, 3 Ce at 2.43–2.63 Å
Volume 61.5 Å³ per formula unit, formation energy −3.404 eV/atom

---

### Ce2B8O15
Space group P2/c (No. 13), 50 atoms in the conventional cell
Cell: a = 9.104 Å, b = 4.187 Å, c = 12.438 Å, β = 116.77 °
Ce ×4 at 0.6423 0.2618 0.4470; neighbours 11 O at 2.31–2.92 Å
B ×4 at 0.6070 0.2156 0.7045; neighbours 4 O at 1.41–1.54 Å
B ×4 at 0.7836 0.7303 0.7344; neighbours 4 O at 1.43–1.52 Å
B ×4 at 0.0944 0.2161 0.6268; neighbours 4 O at 1.41–1.52 Å
B ×4 at 0.9133 0.7087 0.5857; neighbours 4 O at 1.44–1.50 Å
O ×4 at 0.5268 0.2578 0.5783; neighbours 1 B at 1.41 Å, 3 Ce at 2.31–2.60 Å
O ×4 at 0.6407 0.8784 0.7367; neighbours 2 B at 1.45 Å, 2 Ce at 2.63–2.67 Å
O ×4 at 0.7769 0.6197 0.2632; neighbours 3 B at 1.51–1.54 Å
O ×4 at 0.7854 0.7769 0.6214; neighbours 2 B at 1.43–1.45 Å, 2 Ce at 2.82–2.92 Å
O ×4 at 0.8377 0.8105 0.4590; neighbours 2 B at 1.46 Å, 2 Ce at 2.55–2.87 Å
O ×4 at 0.0721 0.8768 0.6611; neighbours 3 B at 1.50–1.52 Å
O ×4 at 0.9417 0.3702 0.5892; neighbours 2 B at 1.41–1.44 Å, 1 Ce at 2.53 Å
O ×2 at 0.5000 0.3542 0.7500; neighbours 2 B at 1.45 Å, 2 Ce at 2.72 Å
Volume 211.6 Å³ per formula unit, formation energy −3.026 eV/atom

---

### CeBO3
Space group Pnma (No. 62), 20 atoms in the conventional cell
Cell: a = 5.745 Å, b = 5.049 Å, c = 8.161 Å
Ce ×4 at 0.7567 0.2500 0.4156; neighbours 9 O at 2.41–2.68 Å
B ×4 at 0.9155 0.2500 0.7606; neighbours 3 O at 1.37 Å
O ×4 at 0.5990 0.7500 0.4277; neighbours 1 B at 1.37 Å, 3 Ce at 2.41–2.68 Å
O ×8 at 0.5900 0.5159 0.1755; neighbours 1 B at 1.37 Å, 3 Ce at 2.45–2.58 Å
Volume 59.2 Å³ per formula unit, formation energy −3.422 eV/atom

---

### CeSc3B4O12
Space group R32 (No. 155), 60 atoms in the conventional cell
Cell: a = 9.789 Å, c = 7.924 Å
Ce ×3 at 0.6667 0.3333 0.3333; neighbours 12 O at 2.44–3.24 Å
Sc ×9 at 0.2146 0.3333 0.3333; neighbours 6 O at 2.06–2.12 Å
B ×3 at 0.0000 0.0000 0.5000; neighbours 3 O at 1.38 Å
B ×9 at 0.5496 0.5496 0.5000; neighbours 3 O at 1.37 Å
O ×9 at 0.4090 0.4090 0.5000; neighbours 1 B at 1.38 Å, 2 Sc at 2.12 Å, 2 Ce at 3.24 Å
O ×9 at 0.0000 0.8593 0.5000; neighbours 1 B at 1.38 Å, 2 Sc at 2.11 Å
O ×18 at 0.1418 0.4552 0.4859; neighbours 1 B at 1.37 Å, 1 Sc at 2.06 Å, 1 Ce at 2.44 Å
Volume 219.2 Å³ per formula unit, formation energy −3.416 eV/atom
Same arrangement of atoms: EuAl3B4O12, LaFe3B4O12, ErFe3B4O12, TmAl3B4O12

* * *

# Crystal structures (±1.2 kcal/mol per atom)

CeB6
Space group Pm-3m (No. 221), 7 atoms in the conventional cell
Cell: a = 4.121 Å
Ce ×1 at 0.5000 0.5000 0.5000; neighbours 24 B at 3.03 Å, 6 Ce at 4.12 Å
B ×6 at 0.0000 0.0000 0.6993; neighbours 5 B at 1.64–1.75 Å, 4 Ce at 3.03 Å
Volume 70.0 Å³ per formula unit, formation energy -90 kcal/mol

CeH2B4ClO8
Space group Cc (No. 9), 64 atoms in the conventional cell
Cell: a = 6.475 Å, b = 11.173 Å, c = 9.683 Å, β = 105.22 °
Ce ×4 at 0.5241 0.7931 0.9336; neighbours 8 O at 2.46–2.71 Å, 2 Cl at 2.89 Å
B ×4 at 0.3362 0.0528 0.8530; neighbours 3 O at 1.35–1.39 Å
B ×4 at 0.6777 0.0947 0.8050; neighbours 4 O at 1.43–1.48 Å
B ×4 at 0.4937 0.4656 0.8727; neighbours 3 O at 1.35–1.38 Å
B ×4 at 0.4217 0.2557 0.7813; neighbours 4 O at 1.43–1.51 Å
H ×4 at 0.5924 0.9915 0.6275; neighbours 1 O at 0.97 Å
H ×4 at 0.7190 0.7909 0.5895; neighbours 1 O at 0.97 Å
Cl ×4 at 0.3852 0.1756 0.1271; neighbours 2 Ce at 2.89 Å
O ×4 at 0.5401 0.0149 0.8646; neighbours 2 B at 1.36–1.48 Å, 1 Ce at 2.58 Å
O ×4 at 0.2667 0.1644 0.8104; neighbours 2 B at 1.35–1.51 Å, 1 Ce at 2.63 Å
O ×4 at 0.3745 0.3638 0.8552; neighbours 2 B at 1.36–1.48 Å, 1 Ce at 2.69 Å
O ×4 at 0.6394 0.2175 0.8341; neighbours 2 B at 1.43 Å, 1 Ce at 2.57 Å
O ×4 at 0.2115 0.9610 0.8852; neighbours 2 B at 1.38 Å, 1 Ce at 2.71 Å
O ×4 at 0.9036 0.0744 0.8778; neighbours 2 B at 1.35–1.47 Å, 1 Ce at 2.58 Å
O ×4 at 0.3708 0.2760 0.6267; neighbours 1 H at 0.97 Å, 1 B at 1.46 Å, 1 Ce at 2.46 Å
O ×4 at 0.6354 0.0736 0.6497; neighbours 1 H at 0.97 Å, 1 B at 1.48 Å, 1 Ce at 2.51 Å
Volume 169.0 Å³ per formula unit, formation energy -963 kcal/mol

CeB8ClO20
Space group P2_1/c (No. 14), 120 atoms in the conventional cell
Cell: a = 8.094 Å, b = 17.776 Å, c = 12.586 Å, β = 129.63 °
Ce ×4 at 0.4235 0.2982 0.6846; neighbours 10 O at 2.18–2.64 Å, 1 Cl at 3.61 Å
B ×4 at 0.8436 0.2438 0.9477; neighbours 3 O at 1.36–1.37 Å
B ×4 at 0.3193 0.2522 0.4184; neighbours 3 O at 1.36 Å
B ×4 at 0.2858 0.4760 0.5376; neighbours 3 O at 1.36–1.38 Å
B ×4 at 0.3001 0.4842 0.7281; neighbours 3 O at 1.33–1.41 Å
B ×4 at 0.6871 0.2061 0.5537; neighbours 4 O at 1.41–1.50 Å
B ×4 at 0.0332 0.2910 0.6873; neighbours 4 O at 1.42–1.49 Å
B ×4 at 0.9500 0.2970 0.3129; neighbours 4 O at 1.41–1.50 Å
B ×4 at 0.7595 0.4084 0.1819; neighbours 3 O at 1.36–1.38 Å
Cl ×4 at 0.2621 0.1073 0.6742; neighbours 4 O at 1.41–1.52 Å, 1 Ce at 3.61 Å
O ×4 at 0.9580 0.3574 0.7061; neighbours 1 B at 1.42 Å
O ×4 at 0.9005 0.2310 0.6825; neighbours 3 B at 1.49–1.50 Å
O ×4 at 0.6810 0.2777 0.9367; neighbours 2 B at 1.37–1.47 Å, 1 Ce at 2.47 Å
O ×4 at 0.1710 0.2766 0.4292; neighbours 2 B at 1.36–1.46 Å, 1 Ce at 2.50 Å
O ×4 at 0.0184 0.2886 0.5650; neighbours 2 B at 1.36–1.47 Å, 1 Ce at 2.60 Å
O ×4 at 0.2622 0.2748 0.7978; neighbours 2 B at 1.36–1.47 Å, 1 Ce at 2.51 Å
O ×4 at 0.8049 0.2446 0.8258; neighbours 2 B at 1.36–1.48 Å, 1 Ce at 2.57 Å
O ×4 at 0.5237 0.2546 0.5397; neighbours 2 B at 1.36–1.49 Å, 1 Ce at 2.54 Å
O ×4 at 0.3793 0.1720 0.6682; neighbours 1 Cl at 1.52 Å, 1 Ce at 2.26 Å
O ×4 at 0.3656 0.4087 0.7494; neighbours 1 B at 1.41 Å, 1 Ce at 2.29 Å
O ×4 at 0.7395 0.3960 0.7947; neighbours 1 Ce at 2.64 Å
O ×4 at 0.2461 0.5172 0.6108; neighbours 2 B at 1.37 Å
O ×4 at 0.3672 0.4039 0.5789; neighbours 1 B at 1.38 Å, 1 Ce at 2.18 Å
O ×4 at 0.6510 0.1295 0.5607; neighbours 2 B at 1.36–1.41 Å
O ×4 at 0.9158 0.3750 0.3048; neighbours 2 B at 1.36–1.41 Å
O ×4 at 0.2922 0.5173 0.8200; neighbours 2 B at 1.33–1.38 Å
O ×4 at 0.2489 0.5049 0.4243; neighbours 1 B at 1.36 Å
O ×4 at 0.3156 0.0418 0.6383; neighbours 1 Cl at 1.41 Å
O ×4 at 0.0395 0.1237 0.5765; neighbours 1 Cl at 1.42 Å
O ×4 at 0.3374 0.1057 0.8116; neighbours 1 Cl at 1.42 Å
Volume 348.7 Å³ per formula unit, formation energy -1311 kcal/mol